Crystal structures (calculated, from a machine-learned potential, ±5 kJ/mol per atom)

### AlH21C3S3O15
Space group P2_1/c (No. 14), 172 atoms in the conventional cell
Cell: a = 16.386 Å, b = 6.372 Å, c = 17.602 Å, β = 118.97 °
Al ×4 at 0.2162 0.0067 0.1234; neighbours 6 O at 1.86–1.89 Å
H ×4 at 0.3835 0.9573 0.2434; neighbours 1 O at 0.99 Å
H ×4 at 0.3728 0.8590 0.1540; neighbours 1 O at 0.99 Å
H ×4 at 0.2049 0.6473 0.1835; neighbours 1 O at 0.99 Å
H ×4 at 0.1041 0.7330 0.1185; neighbours 1 O at 0.98 Å
H ×4 at 0.2357 0.2368 0.2492; neighbours 1 O at 0.99 Å
H ×4 at 0.2391 0.9911 0.2766; neighbours 1 O at 0.98 Å
H ×4 at 0.2236 0.9681 0.9785; neighbours 1 O at 0.99 Å
H ×4 at 0.1792 0.7654 0.9977; neighbours 1 O at 0.98 Å
H ×4 at 0.3170 0.3335 0.1346; neighbours 1 O at 0.99 Å
H ×4 at 0.2116 0.3624 0.0572; neighbours 1 O at 0.98 Å
H ×4 at 0.0644 0.1898 0.0928; neighbours 1 O at 0.98 Å
H ×4 at 0.0629 0.1519 0.0039; neighbours 1 O at 0.98 Å
H ×4 at 0.4255 0.6118 0.4719; neighbours 1 C at 1.09 Å
H ×4 at 0.4192 0.4010 0.4008; neighbours 1 C at 1.09 Å
H ×4 at 0.4230 0.6669 0.3707; neighbours 1 C at 1.09 Å
H ×4 at 0.1011 0.5509 0.7932; neighbours 1 C at 1.09 Å
H ×4 at 0.1119 0.2779 0.8191; neighbours 1 C at 1.09 Å
H ×4 at 0.9996 0.3872 0.7476; neighbours 1 C at 1.09 Å
H ×4 at 0.4192 0.4682 0.9757; neighbours 1 C at 1.09 Å
H ×4 at 0.4093 0.2445 0.0326; neighbours 1 C at 1.09 Å
H ×4 at 0.3192 0.4374 0.9888; neighbours 1 C at 1.09 Å
C ×4 at 0.3996 0.5620 0.4049; neighbours 3 H at 1.09 Å, 1 S at 1.75 Å
C ×4 at 0.0674 0.4156 0.8037; neighbours 3 H at 1.09 Å, 1 S at 1.75 Å
C ×4 at 0.3939 0.4106 0.0188; neighbours 3 H at 1.09 Å, 1 S at 1.76 Å
S ×4 at 0.2777 0.5754 0.3531; neighbours 3 O at 1.45–1.48 Å, 1 C at 1.75 Å
S ×4 at 0.0513 0.4710 0.8928; neighbours 3 O at 1.45–1.47 Å, 1 C at 1.75 Å
S ×4 at 0.4491 0.5472 0.1180; neighbours 3 O at 1.46 Å, 1 C at 1.76 Å
O ×4 at 0.2458 0.4872 0.2657; neighbours 1 S at 1.48 Å
O ×4 at 0.2512 0.7947 0.3485; neighbours 1 S at 1.45 Å
O ×4 at 0.2465 0.4453 0.4021; neighbours 1 S at 1.46 Å
O ×4 at 0.1439 0.5112 0.9671; neighbours 1 S at 1.47 Å
O ×4 at 0.0099 0.2818 0.9081; neighbours 1 S at 1.47 Å
O ×4 at 0.9905 0.6521 0.8697; neighbours 1 S at 1.45 Å
O ×4 at 0.4199 0.7661 0.0978; neighbours 1 S at 1.46 Å
O ×4 at 0.5495 0.5216 0.1523; neighbours 1 S at 1.46 Å
O ×4 at 0.4169 0.4506 0.1740; neighbours 1 S at 1.46 Å
O ×4 at 0.3389 0.9150 0.1834; neighbours 2 H at 0.99 Å, 1 Al at 1.86 Å
O ×4 at 0.1703 0.7435 0.1341; neighbours 2 H at 0.98 Å, 1 Al at 1.88 Å
O ×4 at 0.2235 0.0898 0.2287; neighbours 2 H at 0.98 Å, 1 Al at 1.88 Å
O ×4 at 0.2015 0.9088 0.0170; neighbours 2 H at 0.98 Å, 1 Al at 1.88 Å
O ×4 at 0.2532 0.2725 0.1058; neighbours 2 H at 0.98 Å, 1 Al at 1.88 Å
O ×4 at 0.0912 0.1029 0.0643; neighbours 2 H at 0.98 Å, 1 Al at 1.89 Å
Volume 402.0 Å³ per formula unit, formation energy -4593 kJ/mol

### SrAl2H6C2O11
Space group Pnma (No. 62), 88 atoms in the conventional cell
Cell: a = 16.063 Å, b = 5.592 Å, c = 9.052 Å
Sr ×4 at 0.9143 0.2500 0.9756; neighbours 9 O at 2.51–2.88 Å
Al ×8 at 0.7963 0.5015 0.6715; neighbours 6 O at 1.83–1.92 Å
H ×4 at 0.7806 0.2500 0.3664; neighbours 1 O at 0.97 Å
H ×8 at 0.5268 0.1122 0.8431; neighbours 1 O at 0.97 Å
H ×4 at 0.8944 0.2500 0.5347; neighbours 1 O at 0.97 Å
H ×4 at 0.7445 0.2500 0.8848; neighbours 1 O at 0.98 Å
H ×4 at 0.6328 0.2500 0.9861; neighbours 1 O at 0.98 Å
C ×4 at 0.6474 0.2500 0.5807; neighbours 3 O at 1.27 Å
C ×4 at 0.5519 0.2500 0.2507; neighbours 3 O at 1.25–1.30 Å
O ×4 at 0.7860 0.2500 0.8049; neighbours 1 H at 0.98 Å, 2 Al at 1.86 Å, 1 Sr at 2.58 Å
O ×4 at 0.7412 0.2500 0.2855; neighbours 1 H at 0.97 Å, 2 Al at 1.83 Å
O ×4 at 0.5707 0.2500 0.5459; neighbours 1 C at 1.27 Å, 3 Sr at 2.52–2.88 Å
O ×8 at 0.6858 0.0499 0.5970; neighbours 1 C at 1.29 Å, 1 Al at 1.92 Å, 1 Sr at 2.57 Å
O ×8 at 0.9081 0.5484 0.7419; neighbours 1 C at 1.30 Å, 1 Al at 1.92 Å, 1 Sr at 2.70 Å
O ×4 at 0.5376 0.2500 0.9052; neighbours 2 H at 0.97 Å
O ×4 at 0.6874 0.2500 0.0350; neighbours 1 H at 0.98 Å, 2 Al at 1.88 Å
O ×4 at 0.9745 0.2500 0.2315; neighbours 1 C at 1.25 Å, 1 Sr at 2.51 Å
O ×4 at 0.8348 0.2500 0.5479; neighbours 1 H at 0.97 Å, 2 Al at 1.90 Å
Volume 203.3 Å³ per formula unit, formation energy -4376 kJ/mol

AlH16C2NS2O14 polymorphs (±20 kJ/mol)

1) Pc, 380.1 Å³ per formula unit, relative energy 181.6 kJ/mol
   Al: 6 O at 1.87–1.90 Å
   H: 0 to 1 N at 1.05 Å, 0 to 1 C at 1.09 Å, 0 to 1 O at 0.98–1.00 Å
   C: 0 to 2 H at 1.09 Å, 1 C at 1.45 Å, 1 N at 1.47 Å
   S: 4 O at 1.46–1.49 Å
   N: 2 H at 1.05 Å, 2 C at 1.47 Å
   O: 0 to 2 H at 0.98–1.00 Å, 0 to 1 Al at 1.87–1.90 Å, 0 to 1 S at 1.46–1.49 Å

2) Pc, 360.6 Å³ per formula unit, relative energy 0.0 kJ/mol
   Al: 6 O at 1.87–1.89 Å
   H: 0 to 1 O at 0.98 Å, 0 to 1 C at 1.07 Å, 0 to 1 N at 1.06 Å
   C: 1 to 2 H at 1.07 Å, 1 N at 1.25–1.49 Å, 1 C at 1.47 Å
   S: 4 O at 1.46–1.49 Å
   N: 1 H at 1.06 Å, 2 C at 1.25–1.49 Å
   O: 0 to 1 S at 1.46–1.49 Å, 0 to 2 H at 0.98 Å, 0 to 1 Al at 1.87–1.89 Å

Al6C3N2 polymorphs (±7 meV/atom)

a) R-3m, 122.5 Å³ per formula unit, energy above the lowest 0 meV/atom
   Al: 0 to 3 N at 1.81–2.01 Å, 1 to 4 C at 1.91–2.19 Å, 0 to 6 Al at 2.62–2.95 Å
   C: 5 to 6 Al at 1.91–2.19 Å
   N: 4 Al at 1.81–2.01 Å
b) Pm, 128.1 Å³ per formula unit, energy above the lowest 431 meV/atom
   Al: 0 to 3 C at 1.89–2.14 Å, 0 to 3 N at 1.91–2.28 Å, 0 to 6 Al at 2.71–2.98 Å
   C: 0 to 5 Al at 1.89–2.14 Å, 0 to 1 N at 1.51 Å
   N: 4 to 5 Al at 1.91–2.28 Å, 0 to 1 C at 1.51 Å

TAl3C3 (P6_3/mmc), T = Gd, Tb, Dy, Ho, Er, Tm, Yb and Lu (±5 kJ/mol per atom)

| compound | a (Å) | c (Å) | volume per formula unit (Å³) | T–C distance (Å) | formation energy from the elements (kJ/mol) |
| --- | --- | --- | --- | --- | --- |
| GdAl3C3 | 3.430 | 17.349 | 88.4 | 2.57 | −292 |
| TbAl3C3 | 3.420 | 17.271 | 87.5 | 2.55 | −312 |
| DyAl3C3 | 3.411 | 17.217 | 86.8 | 2.54 | −325 |
| HoAl3C3 | 3.405 | 17.175 | 86.2 | 2.52 | −334 |
| ErAl3C3 | 3.399 | 17.128 | 85.7 | 2.51 | −343 |
| TmAl3C3 | 3.392 | 17.095 | 85.2 | 2.50 | −347 |
| YbAl3C3 | 3.389 | 17.074 | 84.9 | 2.50 | −283 |
| LuAl3C3 | 3.383 | 17.031 | 84.4 | 2.49 | −352 |

Q3AlC (Pm-3m), Q = Nd, Gd, Tb, Dy, Er, Yb and Lu (±0.05 eV/atom)

- Nd3AlC: a 5.031 Å, Q–C distance 2.52 Å, energy of formation -0.327 eV/atom
- Gd3AlC: a 4.928 Å, Q–C distance 2.46 Å, energy of formation -0.399 eV/atom
- Tb3AlC: a 4.881 Å, Q–C distance 2.44 Å, energy of formation -0.468 eV/atom
- Dy3AlC: a 4.845 Å, Q–C distance 2.42 Å, energy of formation -0.506 eV/atom
- Er3AlC: a 4.796 Å, Q–C distance 2.40 Å, energy of formation -0.533 eV/atom
- Yb3AlC: a 4.776 Å, Q–C distance 2.39 Å, energy of formation -0.175 eV/atom
- Lu3AlC: a 4.730 Å, Q–C distance 2.36 Å, energy of formation -0.557 eV/atom

Crystal structures (±0.07 eV/atom)

### TbAl3C3
Space group P6_3/mmc (No. 194), 14 atoms in the conventional cell
Cell: a = 3.420 Å, c = 17.271 Å
Tb ×2 at 0.0000 0.0000 0.0000
Al ×4 at 0.3333 0.6667 0.1341
Al ×2 at 0.6667 0.3333 0.2500
C ×4 at 0.6667 0.3333 0.0935
C ×2 at 0.3333 0.6667 0.2500
Volume 87.5 Å³ per formula unit, formation energy -0.463 eV/atom

---

### Th2Al2C3
Space group Pnnm (No. 58), 14 atoms in the conventional cell
Cell: a = 5.369 Å, b = 11.529 Å, c = 3.506 Å
Th ×4 at 0.3257 0.1489 0.5000
Al ×4 at 0.3165 0.4144 0.5000
C ×4 at 0.6664 0.6876 0.0000
C ×2 at 0.5000 0.0000 0.0000
Volume 108.5 Å³ per formula unit, formation energy -0.484 eV/atom

---

### UAl3C3
Space group P6_3/mmc (No. 194), 14 atoms in the conventional cell
Cell: a = 3.374 Å, c = 17.433 Å
U ×2 at 0.0000 0.0000 0.5000
Al ×4 at 0.6667 0.3333 0.6348
Al ×2 at 0.6667 0.3333 0.2500
C ×4 at 0.6667 0.3333 0.0956
C ×2 at 0.3333 0.6667 0.2500
Volume 85.9 Å³ per formula unit, formation energy -0.376 eV/atom

---

### U2Al3C4
Space group P6_3/mmc (No. 194), 18 atoms in the conventional cell
Cell: a = 3.396 Å, c = 23.249 Å
U ×4 at 0.6667 0.3333 0.9375
Al ×4 at 0.0000 0.0000 0.8363
Al ×2 at 0.6667 0.3333 0.2500
C ×2 at 0.0000 0.0000 0.2500
C ×2 at 0.0000 0.0000 0.0000
C ×4 at 0.6667 0.3333 0.1345
Volume 116.1 Å³ per formula unit, formation energy -0.395 eV/atom